## Relaxed crystal structures (calculated, ±3 kJ/mol per atom)

BaS3
Space group P2_12_12 (No. 18), 16 atoms in the conventional cell
Cell: a = 8.365 Å, b = 9.975 Å, c = 5.028 Å
Ba ×2 at 0.5000 0.5000 0.0121
Ba ×2 at 0.0000 0.5000 0.0247
S ×4 at 0.2450 0.9916 0.4707
S ×4 at 0.1876 0.7895 0.4128
S ×4 at 0.7488 0.7482 0.9832
Volume 104.9 Å³ per formula unit, formation energy -491 kJ/mol

Ba3Sb2S7
Space group C2/c (No. 15), 96 atoms in the conventional cell
Cell: a = 18.251 Å, b = 12.173 Å, c = 13.080 Å, β = 110.09 °
Ba ×8 at 0.5981 0.9961 0.6727
Ba ×8 at 0.1061 0.0012 0.6767
Ba ×8 at 0.6310 0.7449 0.9431
Sb ×8 at 0.2705 0.0287 0.5105
Sb ×8 at 0.4164 0.2783 0.5912
S ×8 at 0.5541 0.7459 0.6806
S ×8 at 0.6425 0.7481 0.6135
S ×8 at 0.7472 0.8968 0.8619
S ×8 at 0.2541 0.1016 0.8651
S ×8 at 0.4145 0.0072 0.5840
S ×8 at 0.9213 0.9805 0.5871
S ×8 at 0.5523 0.2510 0.6274
Volume 341.1 Å³ per formula unit, formation energy -1694 kJ/mol

Ba3SiS5
Space group Pnma (No. 62), 36 atoms in the conventional cell
Cell: a = 11.869 Å, b = 9.431 Å, c = 8.505 Å
Ba ×4 at 0.0225 0.7500 0.3872
Ba ×8 at 0.6818 0.9810 0.5762
Si ×4 at 0.9026 0.7500 0.8062
S ×4 at 0.2658 0.7500 0.1834
S ×4 at 0.4948 0.7500 0.4833
S ×4 at 0.2263 0.7500 0.6504
S ×8 at 0.5550 0.0642 0.1846
Volume 238.0 Å³ per formula unit, formation energy -1788 kJ/mol

BaSm2S4
Space group Pnma (No. 62), 28 atoms in the conventional cell
Cell: a = 12.185 Å, b = 4.110 Å, c = 14.648 Å
Ba ×4 at 0.2544 0.2500 0.8406
Sm ×4 at 0.9229 0.2500 0.3962
Sm ×4 at 0.9253 0.2500 0.8919
S ×4 at 0.7104 0.2500 0.3274
S ×4 at 0.6299 0.2500 0.0212
S ×4 at 0.0175 0.2500 0.7173
S ×4 at 0.9214 0.2500 0.0794
Volume 183.4 Å³ per formula unit, formation energy -1650 kJ/mol

Ba2SnS4
Space group Pna2_1 (No. 33), 56 atoms in the conventional cell
Cell: a = 17.713 Å, b = 7.359 Å, c = 12.555 Å
Ba ×4 at 0.1259 0.7189 0.0002
Ba ×4 at 0.3739 0.6954 0.8792
Ba ×4 at 0.1886 0.6983 0.6133
Ba ×4 at 0.4434 0.7277 0.2635
Sn ×4 at 0.4764 0.7745 0.6098
Sn ×4 at 0.2322 0.7139 0.2710
S ×4 at 0.2490 0.9971 0.9072
S ×4 at 0.9949 0.9602 0.4863
S ×4 at 0.2982 0.9822 0.3276
S ×4 at 0.4621 0.9592 0.0423
S ×4 at 0.3511 0.8566 0.6476
S ×4 at 0.1129 0.8411 0.2359
S ×4 at 0.0441 0.7912 0.7692
S ×4 at 0.3013 0.6377 0.1128
Volume 204.6 Å³ per formula unit, formation energy -1148 kJ/mol

BaSnS3
Space group Pnma (No. 62), 20 atoms in the conventional cell
Cell: a = 8.473 Å, b = 3.911 Å, c = 14.440 Å
Ba ×4 at 0.5771 0.7500 0.6737
Sn ×4 at 0.6678 0.2500 0.9426
S ×4 at 0.6616 0.2500 0.5025
S ×4 at 0.0284 0.2500 0.3989
S ×4 at 0.2898 0.2500 0.7101
Volume 119.6 Å³ per formula unit, formation energy -658 kJ/mol